# Crystal structures (calculated, ±0.05 eV/atom)

### CuH36N11S8O18
Space group Cc (No. 9), 296 atoms in the conventional cell
Cell: a = 15.767 Å, b = 18.789 Å, c = 12.244 Å, β = 129.85 °
Cu: neighbours 4 S at 2.37 Å
H: neighbours 1 N at 1.02 Å
S: neighbours 1 S at 2.02 Å, 0 to 1 Cu at 2.37 Å, 0 to 3 O at 1.46 Å
N: neighbours 0 to 4 H at 1.02 Å, 0 to 3 O at 1.23–1.26 Å
O: neighbours 0 to 1 N at 1.23–1.26 Å, 0 to 1 S at 1.46 Å
Volume 696.1 Å³ per formula unit, formation energy -0.696 eV/atom

### Pr2IrPd
Space group Fm-3m (No. 225), 16 atoms in the conventional cell
Cell: a = 7.065 Å
Pr ×8 at 0.2500 0.7500 0.7500; neighbours 4 Ir at 3.06 Å, 4 Pd at 3.06 Å, 18 Pr at 3.53–5.00 Å
Ir ×4 at 0.0000 0.0000 0.5000; neighbours 8 Pr at 3.06 Å
Pd ×4 at 0.5000 0.0000 0.5000; neighbours 8 Pr at 3.06 Å
Volume 88.1 Å³ per formula unit, formation energy -0.738 eV/atom

### Ba2YV3O8
Space group Pmmm (No. 47), 14 atoms in the conventional cell
Cell: a = 3.853 Å, b = 3.998 Å, c = 11.584 Å
Ba ×2 at 0.5000 0.0000 0.1659; neighbours 12 O at 2.72–3.21 Å
Y ×1 at 0.5000 0.0000 0.5000; neighbours 8 O at 2.40 Å
V ×1 at 0.0000 0.5000 0.0000; neighbours 6 O at 1.93–2.11 Å
V ×2 at 0.0000 0.5000 0.6589; neighbours 5 O at 1.84–2.04 Å
O ×1 at 0.5000 0.5000 0.0000; neighbours 2 V at 1.93 Å, 4 Ba at 2.77 Å
O ×1 at 0.0000 0.0000 0.0000; neighbours 2 V at 2.00 Å, 4 Ba at 2.72 Å
O ×2 at 0.0000 0.5000 0.1824; neighbours 2 V at 1.84–2.11 Å, 4 Ba at 2.78 Å
O ×2 at 0.0000 0.0000 0.3765; neighbours 2 V at 2.04 Å, 2 Y at 2.40 Å, 2 Ba at 3.11 Å
O ×2 at 0.5000 0.5000 0.3831; neighbours 2 V at 1.99 Å, 2 Y at 2.41 Å, 2 Ba at 3.21 Å
Volume 178.5 Å³ per formula unit, formation energy -2.985 eV/atom